## Relaxed crystal structures (computed, ±0.7 kcal/mol per atom)

### MgFeSb4O12
Space group P1 (No. 1), 18 atoms in the conventional cell
Cell: a = 5.145 Å, b = 5.434 Å, c = 7.454 Å, α = 86.76 °, β = 89.87 °, γ = 89.79 °
Mg ×1 at 0.0011 0.5766 0.7778; neighbours 6 O at 1.99–2.22 Å
Fe ×1 at 0.0021 0.5730 0.2719; neighbours 6 O at 1.99–2.31 Å
Sb ×1 at 0.9952 0.9993 0.9876; neighbours 6 O at 1.92–2.06 Å
Sb ×1 at 0.5044 0.4696 0.4960; neighbours 6 O at 1.93–2.01 Å
Sb ×1 at 0.0074 0.9931 0.4890; neighbours 6 O at 1.92–2.05 Å
Sb ×1 at 0.4970 0.4744 0.9927; neighbours 6 O at 1.93–2.00 Å
O ×1 at 0.7218 0.7588 0.4206; neighbours 2 Sb at 1.99–2.03 Å, 1 Fe at 2.11 Å
O ×1 at 0.8874 0.9484 0.7374; neighbours 2 Sb at 1.95–1.98 Å, 1 Mg at 2.11 Å
O ×1 at 0.6844 0.1716 0.0514; neighbours 2 Sb at 1.92 Å
O ×1 at 0.8136 0.2888 0.4207; neighbours 2 Sb at 1.93–1.96 Å, 1 Fe at 2.09 Å
O ×1 at 0.1814 0.2992 0.9192; neighbours 2 Sb at 1.94–1.98 Å, 1 Mg at 2.01 Å
O ×1 at 0.6358 0.4708 0.7420; neighbours 2 Sb at 1.96–2.00 Å, 1 Mg at 1.99 Å
O ×1 at 0.3709 0.4726 0.2427; neighbours 2 Sb at 1.97–2.01 Å, 1 Fe at 1.99 Å
O ×1 at 0.8149 0.6641 0.0351; neighbours 2 Sb at 1.97–2.06 Å, 1 Fe at 2.05 Å, 1 Mg at 2.22 Å
O ×1 at 0.1869 0.6592 0.5437; neighbours 2 Sb at 1.97–2.05 Å, 1 Mg at 2.02 Å, 1 Fe at 2.31 Å
O ×1 at 0.2805 0.7640 0.9212; neighbours 2 Sb at 1.97–2.02 Å, 1 Mg at 2.09 Å
O ×1 at 0.1146 0.9543 0.2363; neighbours 2 Sb at 1.96–1.98 Å, 1 Fe at 2.16 Å
O ×1 at 0.3125 0.1701 0.5538; neighbours 2 Sb at 1.92 Å
Volume 208.0 Å³ per formula unit, formation energy -710 kcal/mol

---

### MgFe2Sb2O8
Space group P1 (No. 1), 13 atoms in the conventional cell
Cell: a = 5.763 Å, b = 5.832 Å, c = 5.945 Å, α = 98.69 °, β = 110.87 °, γ = 117.35 °
Mg ×1 at 0.4803 0.4974 0.4991; neighbours 6 O at 1.96–2.25 Å
Fe ×1 at 0.2258 0.8092 0.5727; neighbours 5 O at 1.91–2.23 Å
Fe ×1 at 0.4879 0.4868 0.0023; neighbours 6 O at 2.03–2.13 Å
Sb ×1 at 0.7548 0.1809 0.4313; neighbours 5 O at 1.91–2.04 Å
Sb ×1 at 0.0054 0.9945 0.9986; neighbours 6 O at 1.90–2.13 Å
O ×1 at 0.2756 0.0573 0.8608; neighbours 2 Fe at 1.91–2.07 Å, 1 Sb at 1.92 Å
O ×1 at 0.7764 0.5975 0.8571; neighbours 1 Sb at 1.90 Å, 1 Mg at 1.98 Å, 1 Fe at 2.03 Å
O ×1 at 0.1843 0.4446 0.6379; neighbours 1 Sb at 1.94 Å, 1 Mg at 2.07 Å, 2 Fe at 2.13 Å
O ×1 at 0.6845 0.9468 0.6419; neighbours 2 Sb at 1.99–2.13 Å, 1 Mg at 2.18 Å, 1 Fe at 2.23 Å
O ×1 at 0.7685 0.5015 0.3616; neighbours 1 Sb at 1.95 Å, 2 Fe at 2.09–2.13 Å, 1 Mg at 2.09 Å
O ×1 at 0.3279 0.0482 0.3485; neighbours 2 Sb at 2.04–2.10 Å, 1 Fe at 2.11 Å, 1 Mg at 2.25 Å
O ×1 at 0.1834 0.3867 0.1405; neighbours 1 Sb at 1.91 Å, 1 Mg at 1.96 Å, 1 Fe at 2.08 Å
O ×1 at 0.7262 0.9297 0.1595; neighbours 2 Sb at 1.91–2.07 Å, 1 Fe at 2.13 Å
Volume 153.4 Å³ per formula unit, formation energy -524 kcal/mol


MgSc4Fe4O12
Space group P1 (No. 1), 21 atoms in the conventional cell
Cell: a = 5.245 Å, b = 5.850 Å, c = 7.599 Å, α = 83.58 °, β = 89.79 °, γ = 89.50 °
Mg ×1 at 0.9984 0.6647 0.0347
Sc ×1 at 0.9947 0.1985 0.3155
Sc ×1 at 0.4949 0.4777 0.1938
Sc ×1 at 0.4909 0.4643 0.6983
Sc ×1 at 0.9825 0.9397 0.7010
Fe ×1 at 0.9946 0.2882 0.8713
Fe ×1 at 0.9934 0.5986 0.4909
Fe ×1 at 0.4926 0.0482 0.0219
Fe ×1 at 0.4892 0.0512 0.5078
O ×1 at 0.1370 0.6040 0.7608
O ×1 at 0.1402 0.9100 0.4543
O ×1 at 0.3338 0.7740 0.0973
O ×1 at 0.2981 0.4056 0.4425
O ×1 at 0.2015 0.2822 0.0941
O ×1 at 0.3269 0.1219 0.7684
O ×1 at 0.6326 0.1219 0.2619
O ×1 at 0.6644 0.4274 0.9430
O ×1 at 0.6899 0.7491 0.5950
O ×1 at 0.8308 0.9597 0.9430
O ×1 at 0.8201 0.2650 0.5951
O ×1 at 0.8559 0.5482 0.2678
Volume 231.7 Å³ per formula unit, formation energy −1330 kcal/mol

MgSc4Fe4O12
Space group P1 (No. 1), 21 atoms in the conventional cell
Cell: a = 5.254 Å, b = 5.312 Å, c = 9.128 Å, α = 74.12 °, β = 81.65 °, γ = 79.45 °
Mg ×1 at 0.9832 0.7653 0.6663
Sc ×1 at 0.0331 0.8353 0.2656
Sc ×1 at 0.4738 0.2880 0.1908
Sc ×1 at 0.4948 0.6027 0.8426
Sc ×1 at 0.2446 0.1949 0.7515
Fe ×1 at 0.9810 0.4641 0.0156
Fe ×1 at 0.8918 0.3379 0.4477
Fe ×1 at 0.7398 0.0127 0.9308
Fe ×1 at 0.4813 0.8900 0.4920
O ×1 at 0.8834 0.4082 0.8116
O ×1 at 0.6090 0.2271 0.3923
O ×1 at 0.8399 0.1112 0.1078
O ×1 at 0.8495 0.7111 0.4763
O ×1 at 0.6213 0.6276 0.0448
O ×1 at 0.6144 0.9608 0.7367
O ×1 at 0.3640 0.9150 0.2998
O ×1 at 0.3488 0.2619 0.9662
O ×1 at 0.3589 0.5659 0.6476
O ×1 at 0.1117 0.8079 0.8782
O ×1 at 0.1467 0.0933 0.5706
O ×1 at 0.0915 0.4817 0.2155
Volume 239.7 Å³ per formula unit, formation energy −1336 kcal/mol

MgFe2Se2O10
Space group P1 (No. 1), 15 atoms in the conventional cell
Cell: a = 5.381 Å, b = 5.648 Å, c = 6.890 Å, α = 105.04 °, β = 105.86 °, γ = 99.57 °
Mg ×1 at 0.7558 0.1606 0.2365
Fe ×1 at 0.5161 0.5324 0.5119
Fe ×1 at 0.4986 0.4939 0.9922
Se ×1 at 0.1716 0.8581 0.2406
Se ×1 at 0.8417 0.1385 0.7606
O ×1 at 0.8824 0.7349 0.0518
O ×1 at 0.1508 0.1480 0.3475
O ×1 at 0.1345 0.2757 0.9391
O ×1 at 0.8266 0.8461 0.6400
O ×1 at 0.2217 0.7092 0.4146
O ×1 at 0.4193 0.8620 0.1416
O ×1 at 0.7572 0.2664 0.5704
O ×1 at 0.6416 0.1624 0.9053
O ×1 at 0.5994 0.4451 0.2606
O ×1 at 0.4160 0.5335 0.7374
Volume 188.1 Å³ per formula unit, formation energy −469 kcal/mol

SrMgFe2Se4O12
Space group Pm (No. 6), 20 atoms in the conventional cell
Cell: a = 7.061 Å, b = 5.525 Å, c = 7.195 Å, β = 92.69 °
Sr ×1 at 0.5196 0.0000 0.4939
Mg ×1 at 0.3327 0.5000 0.7473
Fe ×1 at 0.9789 0.5000 0.4789
Fe ×1 at 0.5000 0.0000 0.0178
Se ×1 at 0.9145 0.0000 0.2674
Se ×1 at 0.2996 0.5000 0.1284
Se ×1 at 0.7145 0.5000 0.8927
Se ×1 at 0.0910 0.0000 0.7253
O ×2 at 0.5613 0.7237 0.8015
O ×1 at 0.2152 0.0000 0.9267
O ×2 at 0.1965 0.7647 0.6089
O ×1 at 0.0892 0.5000 0.2196
O ×1 at 0.7827 0.0000 0.0663
O ×2 at 0.8130 0.7764 0.3932
O ×1 at 0.8979 0.5000 0.7588
O ×2 at 0.4187 0.7400 0.2192
Volume 280.4 Å³ per formula unit, formation energy −717 kcal/mol

MgFeSi2O4
Space group P2_1 (No. 4), 16 atoms in the conventional cell
Cell: a = 2.848 Å, b = 8.643 Å, c = 9.489 Å, β = 94.01 °
Mg ×2 at 0.5314 0.8432 0.1601
Fe ×2 at 0.9460 0.3616 0.3303
Si ×2 at 0.0169 0.5135 0.1159
Si ×2 at 0.4725 0.0183 0.3853
O ×2 at 0.9757 0.2005 0.8681
O ×2 at 0.5318 0.7054 0.6336
O ×2 at 0.9986 0.4879 0.5105
O ×2 at 0.4907 0.4791 0.0128
Volume 116.5 Å³ per formula unit, formation energy −374 kcal/mol

MgFeSiO5
Space group P-1 (No. 2), 16 atoms in the conventional cell
Cell: a = 5.108 Å, b = 5.416 Å, c = 6.684 Å, α = 104.93 °, β = 100.70 °, γ = 110.78 °
Mg ×2 at 0.1495 0.7766 0.2226
Fe ×1 at 0.5000 0.5000 0.5000
Fe ×1 at 0.5000 0.5000 0.0000
Si ×2 at 0.8093 0.1689 0.2553
O ×2 at 0.8160 0.3563 0.0978
O ×2 at 0.5260 0.1291 0.3403
O ×2 at 0.8977 0.7023 0.5327
O ×2 at 0.1934 0.1330 0.8786
O ×2 at 0.6012 0.4464 0.7532
Volume 79.5 Å³ per formula unit, formation energy −443 kcal/mol